# Crystal structures (computed, machine-learned potential, ±0.05 eV/atom)

HoFe6Ga6
Space group Immm (No. 71), 26 atoms in the conventional cell
Cell: a = 5.015 Å, b = 8.472 Å, c = 8.629 Å
Ho ×2 at 0.0000 0.0000 0.5000; neighbours 8 Ga at 2.83–2.97 Å, 12 Fe at 3.24–3.27 Å
Ga ×4 at 0.5000 0.0000 0.3162; neighbours 6 Fe at 2.53–2.60 Å, 2 Ga at 2.86 Å, 2 Ho at 2.97 Å
Ga ×4 at 0.0000 0.0000 0.1558; neighbours 6 Fe at 2.56–2.59 Å, 3 Ga at 2.69–2.86 Å, 1 Ho at 2.97 Å
Ga ×4 at 0.5000 0.8338 0.0000; neighbours 6 Fe at 2.59–2.62 Å, 1 Ga at 2.82 Å, 1 Ho at 2.83 Å
Fe ×8 at 0.7500 0.7500 0.7500; neighbours 4 Fe at 2.50 Å, 6 Ga at 2.53–2.59 Å, 2 Ho at 3.27 Å
Fe ×4 at 0.0000 0.2575 0.0000; neighbours 4 Fe at 2.50 Å, 6 Ga at 2.56–2.62 Å, 2 Ho at 3.24 Å
Volume 183.3 Å³ per formula unit, formation energy -0.325 eV/atom

Ca2Al4Si8O33
Space group P1 (No. 1), 47 atoms in the conventional cell
Cell: a = 7.456 Å, b = 9.876 Å, c = 9.902 Å, α = 84.05 °, β = 75.34 °, γ = 75.61 °
Ca ×1 at 0.7219 0.2534 0.2544; neighbours 6 O at 2.27–2.69 Å
Ca ×1 at 0.2811 0.7474 0.7449; neighbours 6 O at 2.29–2.95 Å
Al ×1 at 0.7329 0.1754 0.5634; neighbours 4 O at 1.71–1.79 Å
Al ×1 at 0.7370 0.5619 0.1756; neighbours 4 O at 1.71–1.78 Å
Al ×1 at 0.2688 0.8232 0.4356; neighbours 4 O at 1.71–1.78 Å
Al ×1 at 0.2706 0.4363 0.8232; neighbours 4 O at 1.71–1.78 Å
Si ×1 at 0.1459 0.1459 0.3776; neighbours 4 O at 1.59–1.63 Å
Si ×1 at 0.1478 0.3767 0.1448; neighbours 4 O at 1.59–1.63 Å
Si ×1 at 0.8564 0.8534 0.6220; neighbours 4 O at 1.59–1.63 Å
Si ×1 at 0.8597 0.6206 0.8525; neighbours 4 O at 1.59–1.63 Å
Si ×1 at 0.3196 0.3036 0.5369; neighbours 4 O at 1.58–1.64 Å
Si ×1 at 0.3202 0.5375 0.3019; neighbours 4 O at 1.58–1.64 Å
Si ×1 at 0.6838 0.6954 0.4610; neighbours 4 O at 1.58–1.64 Å
Si ×1 at 0.6843 0.4615 0.6957; neighbours 4 O at 1.58–1.64 Å
O ×1 at 0.2712 0.4511 0.4497; neighbours 2 Si at 1.62 Å
O ×1 at 0.7309 0.5471 0.5470; neighbours 2 Si at 1.62 Å
O ×1 at 0.7245 0.2990 0.6752; neighbours 1 Si at 1.58 Å, 1 Al at 1.71 Å
O ×1 at 0.7281 0.6746 0.2984; neighbours 1 Si at 1.58 Å, 1 Al at 1.71 Å
O ×1 at 0.2775 0.7004 0.3226; neighbours 1 Si at 1.58 Å, 1 Al at 1.71 Å
O ×1 at 0.2784 0.3262 0.6985; neighbours 1 Si at 1.58 Å, 1 Al at 1.71 Å
O ×1 at 0.2500 0.9862 0.3539; neighbours 1 Si at 1.59 Å, 1 Al at 1.71 Å
O ×1 at 0.2513 0.3539 0.9852; neighbours 1 Si at 1.59 Å, 1 Al at 1.71 Å
O ×1 at 0.7500 0.0126 0.6443; neighbours 1 Si at 1.59 Å, 1 Al at 1.71 Å
O ×1 at 0.7540 0.6423 0.0123; neighbours 1 Si at 1.59 Å, 1 Al at 1.72 Å
O ×1 at 0.2212 0.2365 0.2366; neighbours 2 Si at 1.63 Å
O ×1 at 0.7843 0.7624 0.7636; neighbours 2 Si at 1.63 Å
O ×1 at 0.9157 0.1703 0.4060; neighbours 1 Si at 1.63 Å, 1 Al at 1.79 Å, 1 Ca at 2.30 Å
O ×1 at 0.9173 0.4044 0.1703; neighbours 1 Si at 1.63 Å, 1 Al at 1.78 Å, 1 Ca at 2.29 Å
O ×1 at 0.0868 0.8288 0.5924; neighbours 1 Si at 1.63 Å, 1 Al at 1.78 Å, 1 Ca at 2.30 Å
O ×1 at 0.0893 0.5939 0.8292; neighbours 1 Si at 1.63 Å, 1 Al at 1.78 Å, 1 Ca at 2.29 Å
O ×1 at 0.1930 0.2024 0.5092; neighbours 2 Si at 1.62 Å
O ×1 at 0.1951 0.5093 0.2004; neighbours 2 Si at 1.62 Å
O ×1 at 0.8100 0.7958 0.4905; neighbours 2 Si at 1.62 Å
O ×1 at 0.8137 0.4892 0.7942; neighbours 2 Si at 1.62 Å
O ×1 at 0.8192 0.9818 0.1921; neighbours 1 O at 1.20 Å, 1 Ca at 2.69 Å
O ×1 at 0.0717 0.0402 0.7974; neighbours 1 O at 1.21 Å, 1 Ca at 2.95 Å
O ×1 at 0.5444 0.2299 0.4751; neighbours 1 Si at 1.64 Å, 1 Al at 1.78 Å, 1 Ca at 2.27 Å
O ×1 at 0.5456 0.4761 0.2298; neighbours 1 Si at 1.64 Å, 1 Al at 1.78 Å, 1 Ca at 2.29 Å
O ×1 at 0.4588 0.7689 0.5220; neighbours 1 Si at 1.64 Å, 1 Al at 1.78 Å, 1 Ca at 2.29 Å
O ×1 at 0.4603 0.5244 0.7706; neighbours 1 Si at 1.64 Å, 1 Al at 1.78 Å, 1 Ca at 2.30 Å
O ×1 at 0.3537 0.8764 0.9215; neighbours 1 O at 1.29 Å, 1 Ca at 2.50 Å
O ×1 at 0.4029 0.8204 0.0343; neighbours 2 O at 1.24–1.29 Å
O ×1 at 0.6484 0.2231 0.0185; neighbours 1 O at 1.20 Å, 1 Ca at 2.59 Å
O ×1 at 0.6305 0.1348 0.9510; neighbours 1 O at 1.20 Å
O ×1 at 0.4673 0.8931 0.0958; neighbours 1 O at 1.24 Å
O ×1 at 0.0601 0.1271 0.8780; neighbours 1 O at 1.21 Å
O ×1 at 0.9647 0.8921 0.1777; neighbours 1 O at 1.20 Å
Volume 682.7 Å³ per formula unit, formation energy -2.625 eV/atom


# Crystal structures (±0.05 eV per atom)

### K3Cu2F7
Space group I4/mmm (No. 139), 24 atoms in the conventional cell
Cell: a = 4.111 Å, c = 20.115 Å
K ×4 at 0.0000 0.0000 0.3186; neighbours 9 F at 2.59–2.91 Å
K ×2 at 0.5000 0.5000 0.0000; neighbours 12 F at 2.79–2.91 Å
Cu ×4 at 0.0000 0.0000 0.0956; neighbours 6 F at 1.89–2.06 Å
F ×8 at 0.0000 0.5000 0.4061; neighbours 2 Cu at 2.06 Å, 4 K at 2.71–2.79 Å
F ×2 at 0.5000 0.5000 0.5000; neighbours 2 Cu at 1.92 Å, 4 K at 2.91 Å
F ×4 at 0.0000 0.0000 0.1897; neighbours 1 Cu at 1.89 Å, 5 K at 2.59–2.91 Å
Volume 170.0 Å³ per formula unit, formation energy -29.77 eV per formula unit
Same arrangement of atoms: K3Zn2F7, Ba3Hf2O7, Sr3Ti2O7, Rb3Ca2Cl7

---

### Ca3Sm
Space group Fm-3m (No. 225), 16 atoms in the conventional cell
Cell: a = 8.870 Å
Ca ×8 at 0.7500 0.2500 0.2500; neighbours 4 Sm at 3.84 Å, 4 Ca at 3.84 Å
Ca ×4 at 0.0000 0.0000 0.0000; neighbours 8 Ca at 3.84 Å, 6 Sm at 4.44 Å
Sm ×4 at 0.0000 0.0000 0.5000; neighbours 14 Ca at 3.84–4.44 Å
Volume 174.5 Å³ per formula unit, formation energy 0.31 eV per formula unit
Same arrangement of atoms: Mo3I, Mg3Tb, Mg3Lu, RuSi3

---

### Li4TiS4
Space group P2_1/c (No. 14), 36 atoms in the conventional cell
Cell: a = 7.485 Å, b = 7.226 Å, c = 12.038 Å, β = 90.27 °
Li ×4 at 0.4804 0.8640 0.6168; neighbours 4 S at 2.40–2.51 Å
Li ×4 at 0.6484 0.3728 0.6291; neighbours 6 S at 2.56–2.96 Å
Li ×4 at 0.9489 0.6584 0.8846; neighbours 4 S at 2.49–2.55 Å
Li ×4 at 0.9068 0.7570 0.6321; neighbours 4 S at 2.43–2.50 Å
Ti ×4 at 0.7623 0.0357 0.8745; neighbours 4 S at 2.24–2.27 Å
S ×4 at 0.4581 0.5976 0.7462; neighbours 1 Ti at 2.24 Å, 4 Li at 2.40–2.62 Å
S ×4 at 0.6877 0.7979 0.9852; neighbours 1 Ti at 2.25 Å, 5 Li at 2.44–2.96 Å
S ×4 at 0.8090 0.2998 0.9734; neighbours 1 Ti at 2.27 Å, 4 Li at 2.46–2.56 Å
S ×4 at 0.0170 0.9608 0.7839; neighbours 1 Ti at 2.27 Å, 5 Li at 2.43–2.78 Å
Volume 162.8 Å³ per formula unit, formation energy -13.11 eV per formula unit